## Relaxed crystal structures (computed, machine-learned potential, ±0.05 eV/atom)

Na8Zn2In2Si3S3O24
Space group P1 (No. 1), 126 atoms in the conventional cell
Cell: a = 8.971 Å, b = 9.020 Å, c = 21.918 Å, α = 90.86 °, β = 90.98 °, γ = 119.48 °
Na: neighbours 5 to 8 O at 2.18–3.04 Å
Zn: neighbours 4 to 5 O at 1.90–2.28 Å
In: neighbours 6 O at 1.99–2.44 Å
Si: neighbours 4 O at 1.59–1.66 Å
S: neighbours 4 O at 1.45–1.50 Å
O: neighbours 0 to 1 Si at 1.59–1.66 Å, 0 to 1 Zn at 1.90–2.28 Å, 1 to 4 Na at 2.18–3.04 Å, 0 to 1 S at 1.45–1.50 Å, 0 to 1 In at 1.99–2.44 Å
Volume 514.4 Å³ per formula unit, formation energy -2.188 eV/atom

Ho2OsGe2
Space group C2/m (No. 12), 20 atoms in the conventional cell
Cell: a = 10.634 Å, b = 4.246 Å, c = 10.016 Å, β = 118.16 °
Ho ×4 at 0.8156 0.0000 0.3877
Ho ×4 at 0.5029 0.5000 0.1754
Ge ×4 at 0.4868 0.0000 0.6236
Ge ×4 at 0.3580 0.0000 0.9368
Os ×4 at 0.2287 0.5000 0.8692
Volume 99.7 Å³ per formula unit, formation energy -0.786 eV/atom

PdPtF6
Space group R-3 (No. 148), 24 atoms in the conventional cell
Cell: a = 5.008 Å, c = 14.155 Å
Pd ×3 at 0.0000 0.0000 0.0000
Pt ×3 at 0.6667 0.3333 0.8333
F ×18 at 0.9864 0.3456 0.9125
Volume 102.5 Å³ per formula unit, formation energy -1.344 eV/atom

LaRuSi2
Space group P2_1/m (No. 11), 8 atoms in the conventional cell
Cell: a = 4.499 Å, b = 4.109 Å, c = 8.369 Å, β = 102.82 °
La ×2 at 0.5905 0.7500 0.7012
Si ×2 at 0.3292 0.7500 0.0060
Si ×2 at 0.0396 0.2500 0.5926
Ru ×2 at 0.1188 0.2500 0.8889
Volume 75.4 Å³ per formula unit, formation energy -0.833 eV/atom

* * *

Li8Co5O10
Space group P-1 (No. 2), 23 atoms in the conventional cell
Cell: a = 5.176 Å, b = 6.452 Å, c = 7.881 Å, α = 90.69 °, β = 103.38 °, γ = 113.38 °
Li ×2 at 0.7045 0.1381 0.9652; neighbours 4 O at 1.90–1.99 Å
Li ×2 at 0.5175 0.9626 0.3434; neighbours 4 O at 1.89–1.99 Å
Li ×2 at 0.0693 0.5058 0.1671; neighbours 4 O at 1.90–1.99 Å
Li ×2 at 0.1116 0.6791 0.4483; neighbours 4 O at 1.90–1.99 Å
Co ×2 at 0.7020 0.6981 0.0976; neighbours 4 O at 1.85–1.88 Å
Co ×1 at 0.5000 0.5000 0.5000; neighbours 4 O at 1.83 Å
Co ×2 at 0.0951 0.0982 0.3060; neighbours 4 O at 1.87–1.92 Å
O ×2 at 0.7127 0.9778 0.1649; neighbours 2 Co at 1.85–1.87 Å, 3 Li at 1.89–1.99 Å
O ×2 at 0.6963 0.4318 0.0026; neighbours 2 Co at 1.85 Å, 3 Li at 1.93–1.95 Å
O ×2 at 0.4695 0.2080 0.4570; neighbours 2 Co at 1.85–1.87 Å, 3 Li at 1.93 Å
O ×2 at 0.0949 0.8166 0.2239; neighbours 2 Co at 1.88–1.92 Å, 4 Li at 1.97–1.99 Å
O ×2 at 0.1122 0.3835 0.3843; neighbours 2 Co at 1.83–1.90 Å, 3 Li at 1.90–1.97 Å
Volume 233.4 Å³ per formula unit, formation energy -1.653 eV/atom

Li6MnV3P6O24
Space group P1 (No. 1), 80 atoms in the conventional cell
Cell: a = 8.330 Å, b = 8.546 Å, c = 12.371 Å, α = 89.83 °, β = 88.25 °, γ = 89.88 °
Li: neighbours 4 to 6 O at 1.90–2.47 Å
Mn: neighbours 6 O at 1.87–2.15 Å
V: neighbours 6 O at 1.90–2.06 Å
P: neighbours 4 O at 1.50–1.56 Å
O: neighbours 1 P at 1.50–1.56 Å, 0 to 1 V at 1.90–2.06 Å, 0 to 2 Li at 1.90–2.47 Å, 0 to 1 Mn at 1.87–2.15 Å
Volume 440.1 Å³ per formula unit, formation energy -2.581 eV/atom

Sr3Ag2
Space group R-3 (No. 148), 45 atoms in the conventional cell
Cell: a = 9.908 Å, c = 18.493 Å
Sr ×18 at 0.9228 0.5736 0.2392; neighbours 5 Ag at 3.33–3.86 Å, 11 Sr at 3.93–4.56 Å
Sr ×3 at 0.3333 0.6667 0.1667; neighbours 6 Ag at 3.38 Å, 8 Sr at 3.83–3.93 Å
Sr ×6 at 0.3333 0.6667 0.9598; neighbours 6 Ag at 3.24–3.38 Å, 10 Sr at 3.83–4.45 Å
Ag ×18 at 0.2696 0.9105 0.2704; neighbours 1 Ag at 2.97 Å, 8 Sr at 3.24–3.86 Å
Volume 174.7 Å³ per formula unit, formation energy -0.201 eV/atom
Same arrangement of atoms: Sr3Au2, Ba3Ag2, Er3Ni2, Eu3Pd2

NaPO3
Space group P2_1/c (No. 14), 40 atoms in the conventional cell
Cell: a = 7.598 Å, b = 5.956 Å, c = 13.078 Å, β = 121.20 °
Na ×4 at 0.6877 0.6714 0.5012; neighbours 6 O at 2.34–2.57 Å
Na ×4 at 0.3036 0.5704 0.1957; neighbours 6 O at 2.25–2.54 Å
P ×4 at 0.1579 0.0757 0.1893; neighbours 4 O at 1.48–1.60 Å
P ×4 at 0.2220 0.8446 0.4038; neighbours 4 O at 1.48–1.61 Å
O ×4 at 0.0446 0.6266 0.6219; neighbours 1 P at 1.48 Å, 2 Na at 2.34–2.47 Å
O ×4 at 0.7860 0.5542 0.1747; neighbours 2 P at 1.60 Å, 1 Na at 2.57 Å
O ×4 at 0.3089 0.5636 0.0254; neighbours 1 P at 1.48 Å, 2 Na at 2.25–2.36 Å
O ×4 at 0.6809 0.1453 0.1159; neighbours 1 P at 1.49 Å, 3 Na at 2.40–2.45 Å
O ×4 at 0.3453 0.3520 0.6896; neighbours 1 P at 1.49 Å, 3 Na at 2.33–2.54 Å
O ×4 at 0.9812 0.7979 0.3489; neighbours 2 P at 1.60 Å, 1 Na at 2.52 Å
Volume 63.3 Å³ per formula unit, formation energy -2.525 eV/atom

Li3VCPO7
Space group P2_1 (No. 4), 26 atoms in the conventional cell
Cell: a = 5.083 Å, b = 6.560 Å, c = 8.186 Å, β = 91.93 °
Li ×2 at 0.9615 0.4901 0.9959; neighbours 5 O at 1.95–2.24 Å
Li ×2 at 0.5893 0.7655 0.1607; neighbours 5 O at 1.95–2.25 Å
Li ×2 at 0.5718 0.6390 0.5013; neighbours 3 O at 1.89–1.92 Å
V ×2 at 0.0647 0.7518 0.7348; neighbours 6 O at 2.08–2.21 Å
P ×2 at 0.0419 0.7501 0.3254; neighbours 4 O at 1.53–1.55 Å
C ×2 at 0.4754 0.2576 0.1465; neighbours 3 O at 1.27–1.30 Å
O ×2 at 0.6675 0.2672 0.0467; neighbours 1 C at 1.30 Å, 2 Li at 2.11–2.14 Å, 1 V at 2.21 Å
O ×2 at 0.2391 0.2478 0.0885; neighbours 1 C at 1.28 Å, 3 Li at 2.08–2.25 Å, 1 V at 2.15 Å
O ×2 at 0.9268 0.9348 0.2286; neighbours 1 P at 1.55 Å, 2 Li at 1.98–2.10 Å, 1 V at 2.10 Å
O ×2 at 0.9332 0.5672 0.2252; neighbours 1 P at 1.55 Å, 2 Li at 1.95–2.23 Å, 1 V at 2.09 Å
O ×2 at 0.5278 0.2558 0.2996; neighbours 1 C at 1.27 Å, 1 Li at 1.89 Å, 1 V at 2.10 Å
O ×2 at 0.3422 0.7580 0.3373; neighbours 1 P at 1.53 Å, 2 Li at 1.92–1.95 Å
O ×2 at 0.9209 0.7405 0.4938; neighbours 1 P at 1.53 Å, 1 Li at 1.90 Å, 1 V at 2.08 Å
Volume 136.4 Å³ per formula unit, formation energy -2.303 eV/atom

K2PtS2
Space group Immm (No. 71), 10 atoms in the conventional cell
Cell: a = 3.593 Å, b = 7.035 Å, c = 9.294 Å
K ×4 at 0.0000 0.0000 0.1928; neighbours 6 S at 3.22–3.24 Å
Pt ×2 at 0.0000 0.5000 0.0000; neighbours 4 S at 2.37 Å
S ×4 at 0.5000 0.2811 0.0000; neighbours 2 Pt at 2.37 Å, 6 K at 3.22–3.24 Å
Volume 117.5 Å³ per formula unit, formation energy -1.054 eV/atom

NbSe2
Space group P-6m2 (No. 187), 12 atoms in the conventional cell
Cell: a = 3.436 Å, c = 25.123 Å
Nb ×1 at 0.0000 0.0000 0.0000; neighbours 6 Se at 2.59 Å
Nb ×2 at 0.0000 0.0000 0.2487; neighbours 6 Se at 2.59 Å
Nb ×1 at 0.3333 0.6667 0.5000; neighbours 6 Se at 2.59 Å
Se ×2 at 0.3333 0.6667 0.9336; neighbours 3 Nb at 2.59 Å
Se ×2 at 0.6667 0.3333 0.6847; neighbours 3 Nb at 2.59 Å
Se ×2 at 0.6667 0.3333 0.8176; neighbours 3 Nb at 2.59 Å
Se ×2 at 0.0000 0.0000 0.4335; neighbours 3 Nb at 2.59 Å
Volume 64.2 Å³ per formula unit, formation energy -0.967 eV/atom

Ta4C3
Space group R3m (No. 160), 21 atoms in the conventional cell
Cell: a = 3.111 Å, c = 30.546 Å
Ta ×3 at 0.0000 0.0000 0.3737; neighbours 6 C at 2.25 Å, 12 Ta at 3.10–3.22 Å
Ta ×3 at 0.0000 0.0000 0.6242; neighbours 3 C at 2.15 Å, 12 Ta at 3.06–3.11 Å
Ta ×3 at 0.6667 0.3333 0.5431; neighbours 3 C at 2.18 Å, 12 Ta at 3.06–3.11 Å
Ta ×3 at 0.3333 0.6667 0.4610; neighbours 6 C at 2.20–2.23 Å, 12 Ta at 3.08–3.22 Å
C ×3 at 0.0000 0.0000 0.5024; neighbours 6 Ta at 2.18 Å
C ×3 at 0.3333 0.6667 0.6626; neighbours 6 Ta at 2.15–2.25 Å
C ×3 at 0.6667 0.3333 0.4180; neighbours 6 Ta at 2.23–2.25 Å
Volume 85.3 Å³ per formula unit, formation energy -0.695 eV/atom
Same arrangement of atoms: V4C3, Nb4C3